# Relaxed crystal structures (calculated, from a machine-learned potential, ±0.03 eV per atom)

Mg6CdBiO8
Space group Pm (No. 6), 16 atoms in the conventional cell
Cell: a = 4.058 Å, b = 4.159 Å, c = 11.655 Å, β = 91.10 °
Mg ×1 at 0.9880 0.5000 0.4897; neighbours 6 O at 2.03–2.24 Å
Mg ×1 at 0.4852 0.0000 0.4865; neighbours 6 O at 2.03–2.19 Å
Mg ×1 at 0.4960 0.5000 0.6682; neighbours 5 O at 2.03–2.09 Å
Mg ×1 at 0.4820 0.5000 0.3149; neighbours 5 O at 2.03–2.08 Å
Mg ×1 at 0.9974 0.0000 0.6694; neighbours 5 O at 2.03–2.09 Å
Mg ×1 at 0.9675 0.0000 0.2882; neighbours 6 O at 2.03–2.35 Å
Cd ×1 at 0.0680 0.5000 0.0972; neighbours 5 O at 2.16–2.38 Å
Bi ×1 at 0.6360 0.0000 0.9423; neighbours 3 O at 2.20–2.25 Å
O ×1 at 0.9964 0.5000 0.6724; neighbours 5 Mg at 2.03–2.13 Å
O ×1 at 0.9810 0.5000 0.2977; neighbours 5 Mg at 2.04–2.24 Å, 1 Cd at 2.37 Å
O ×1 at 0.4971 0.0000 0.6744; neighbours 5 Mg at 2.03–2.19 Å
O ×1 at 0.4713 0.0000 0.3097; neighbours 5 Mg at 2.03–2.08 Å
O ×1 at 0.5372 0.5000 0.0064; neighbours 2 Cd at 2.20–2.38 Å, 2 Bi at 2.25 Å
O ×1 at 0.4878 0.5000 0.4891; neighbours 6 Mg at 2.03–2.09 Å
O ×1 at 0.9238 0.0000 0.1042; neighbours 1 Mg at 2.15 Å, 2 Cd at 2.16 Å, 1 Bi at 2.20 Å
O ×1 at 0.9854 0.0000 0.4896; neighbours 6 Mg at 2.03–2.35 Å
Volume 196.7 Å³ per formula unit, formation energy -38.94 eV per formula unit

Mg14CdBiO16
Space group Pm (No. 6), 32 atoms in the conventional cell
Cell: a = 8.525 Å, b = 4.236 Å, c = 9.170 Å, β = 91.59 °
Mg ×1 at 0.5074 0.5000 0.9870; neighbours 6 O at 1.99–2.12 Å
Mg ×1 at 0.9972 0.5000 0.5058; neighbours 6 O at 1.97–2.23 Å
Mg ×1 at 0.7522 0.0000 0.9939; neighbours 6 O at 2.10–2.31 Å
Mg ×1 at 0.2527 0.0000 0.9931; neighbours 6 O at 2.07–2.17 Å
Mg ×1 at 0.7566 0.0000 0.5051; neighbours 6 O at 2.08–2.37 Å
Mg ×1 at 0.2319 0.0000 0.5455; neighbours 5 O at 2.00–2.21 Å
Mg ×1 at 0.9916 0.0000 0.7568; neighbours 6 O at 2.06–2.34 Å
Mg ×1 at 0.5019 0.0000 0.7636; neighbours 6 O at 2.02–2.23 Å
Mg ×1 at 0.0101 0.0000 0.2614; neighbours 6 O at 2.12–2.42 Å
Mg ×1 at 0.5082 0.0000 0.2060; neighbours 5 O at 2.00–2.13 Å
Mg ×1 at 0.7443 0.5000 0.7512; neighbours 6 O at 2.09–2.42 Å
Mg ×1 at 0.2463 0.5000 0.7682; neighbours 6 O at 2.00–2.20 Å
Mg ×1 at 0.7585 0.5000 0.2458; neighbours 6 O at 2.07–2.33 Å
Mg ×1 at 0.2584 0.5000 0.2181; neighbours 5 O at 2.05–2.22 Å
Cd ×1 at 0.0001 0.5000 0.0020; neighbours 6 O at 2.12–2.40 Å
Bi ×1 at 0.4704 0.5000 0.4725; neighbours 6 O at 2.22–2.73 Å
O ×1 at 0.9888 0.5000 0.7445; neighbours 5 Mg at 2.09–2.20 Å, 1 Cd at 2.36 Å
O ×1 at 0.4977 0.5000 0.7698; neighbours 5 Mg at 1.99–2.14 Å, 1 Bi at 2.73 Å
O ×1 at 0.0125 0.5000 0.2636; neighbours 5 Mg at 2.12–2.23 Å, 1 Cd at 2.40 Å
O ×1 at 0.5181 0.5000 0.2038; neighbours 5 Mg at 1.99–2.22 Å, 1 Bi at 2.51 Å
O ×1 at 0.7504 0.0000 0.7491; neighbours 6 Mg at 2.06–2.24 Å
O ×1 at 0.2399 0.0000 0.7672; neighbours 6 Mg at 2.03–2.23 Å
O ×1 at 0.7541 0.0000 0.2463; neighbours 6 Mg at 2.12–2.37 Å
O ×1 at 0.2592 0.0000 0.2239; neighbours 5 Mg at 2.12–2.16 Å
O ×1 at 0.9986 0.0000 0.9969; neighbours 4 Mg at 2.10–2.42 Å, 2 Cd at 2.12 Å
O ×1 at 0.5056 0.0000 0.9882; neighbours 6 Mg at 2.00–2.16 Å
O ×1 at 0.0002 0.0000 0.5015; neighbours 6 Mg at 2.00–2.34 Å
O ×1 at 0.4914 0.0000 0.5435; neighbours 3 Mg at 2.02–2.30 Å, 2 Bi at 2.22 Å
O ×1 at 0.7439 0.5000 0.9922; neighbours 5 Mg at 2.02–2.33 Å, 1 Cd at 2.18 Å
O ×1 at 0.2633 0.5000 0.9943; neighbours 5 Mg at 2.05–2.12 Å, 1 Cd at 2.25 Å
O ×1 at 0.7638 0.5000 0.4885; neighbours 5 Mg at 1.99–2.42 Å, 1 Bi at 2.50 Å
O ×1 at 0.2247 0.5000 0.5506; neighbours 4 Mg at 1.97–2.12 Å, 1 Bi at 2.23 Å
Volume 331.0 Å³ per formula unit, formation energy -85.36 eV per formula unit

Mg6CdBiO8
Space group Cm (No. 8), 32 atoms in the conventional cell
Cell: a = 5.992 Å, b = 5.992 Å, c = 11.515 Å, β = 90.35 °
Mg ×2 at 0.9986 0.5000 0.0252; neighbours 6 O at 2.08–2.19 Å
Mg ×2 at 0.0028 0.5000 0.3879; neighbours 5 O at 1.98–2.14 Å
Mg ×4 at 0.2464 0.7493 0.8363; neighbours 5 O at 2.12–2.20 Å
Mg ×4 at 0.7507 0.2506 0.2150; neighbours 6 O at 2.12–2.23 Å
Cd ×2 at 0.4986 0.5000 0.0219; neighbours 6 O at 2.12–2.34 Å
Bi ×2 at 0.5046 0.5000 0.4892; neighbours 4 O at 2.30–2.32 Å
O ×2 at 0.4961 0.5000 0.8184; neighbours 4 Mg at 2.13 Å, 1 Cd at 2.34 Å
O ×2 at 0.5007 0.5000 0.2215; neighbours 4 Mg at 2.12 Å, 1 Cd at 2.30 Å
O ×2 at 0.9965 0.5000 0.8442; neighbours 5 Mg at 2.08–2.12 Å
O ×2 at 0.0007 0.5000 0.2156; neighbours 6 Mg at 1.98–2.19 Å
O ×4 at 0.2486 0.7500 0.0277; neighbours 4 Mg at 2.12–2.20 Å, 2 Cd at 2.12 Å
O ×4 at 0.7526 0.2514 0.4090; neighbours 3 Mg at 2.13–2.23 Å, 2 Bi at 2.30–2.32 Å
Volume 206.7 Å³ per formula unit, formation energy -37.51 eV per formula unit

Cd2Bi6O11
Space group P1 (No. 1), 19 atoms in the conventional cell
Cell: a = 3.594 Å, b = 3.644 Å, c = 23.174 Å, α = 90.13 °, β = 90.23 °, γ = 90.23 °
Cd ×1 at 0.0400 0.8393 0.7510; neighbours 4 O at 2.19–2.26 Å
Cd ×1 at 0.5430 0.3352 0.8568; neighbours 4 O at 2.17–2.20 Å
Bi ×1 at 0.6524 0.3530 0.1139; neighbours 5 O at 2.17–2.77 Å
Bi ×1 at 0.0288 0.9952 0.2581; neighbours 5 O at 2.14–2.85 Å
Bi ×1 at 0.5291 0.5006 0.3943; neighbours 4 O at 2.09–2.64 Å
Bi ×1 at 0.0338 0.1001 0.5224; neighbours 6 O at 2.13–2.47 Å
Bi ×1 at 0.5368 0.5948 0.6386; neighbours 6 O at 2.11–2.44 Å
Bi ×1 at 0.0480 0.9511 0.9809; neighbours 5 O at 2.14–2.82 Å
O ×1 at 0.9670 0.8482 0.0885; neighbours 3 Bi at 2.21–2.54 Å
O ×1 at 0.5493 0.2645 0.0071; neighbours 3 Bi at 2.21–2.52 Å
O ×1 at 0.0407 0.3622 0.1859; neighbours 4 Bi at 2.14–2.85 Å
O ×1 at 0.5270 0.2949 0.2848; neighbours 3 Bi at 2.18–2.64 Å
O ×1 at 0.0351 0.6391 0.5788; neighbours 4 Bi at 2.13–2.36 Å
O ×1 at 0.0297 0.8148 0.3701; neighbours 3 Bi at 2.20–2.68 Å
O ×1 at 0.5315 0.7368 0.4765; neighbours 3 Bi at 2.09–2.47 Å
O ×1 at 0.5351 0.1393 0.5820; neighbours 4 Bi at 2.11–2.38 Å
O ×1 at 0.0374 0.3259 0.6957; neighbours 2 Cd at 2.19–2.26 Å, 2 Bi at 2.44 Å
O ×1 at 0.5413 0.8311 0.8048; neighbours 4 Cd at 2.17–2.20 Å
O ×1 at 0.0441 0.3237 0.9096; neighbours 2 Bi at 2.14–2.82 Å, 2 Cd at 2.17 Å
Volume 303.5 Å³ per formula unit, formation energy -20.70 eV per formula unit

CdBiO3
Space group R3 (No. 146), 30 atoms in the conventional cell
Cell: a = 5.781 Å, c = 14.586 Å
Cd ×3 at 0.0000 0.0000 0.6371; neighbours 6 O at 2.20–2.42 Å
Cd ×3 at 0.0000 0.0000 0.3678; neighbours 6 O at 2.30–2.42 Å
Bi ×3 at 0.3333 0.6667 0.5302; neighbours 6 O at 2.31–2.42 Å
Bi ×3 at 0.6667 0.3333 0.4827; neighbours 6 O at 2.10 Å
O ×9 at 0.6905 0.0688 0.5769; neighbours 2 Bi at 2.11–2.31 Å, 2 Cd at 2.20–2.42 Å
O ×9 at 0.0111 0.3826 0.4170; neighbours 2 Bi at 2.10–2.42 Å, 2 Cd at 2.30–2.42 Å
Volume 70.4 Å³ per formula unit, formation energy -5.65 eV per formula unit
Same arrangement of atoms: CaBiO3

CdBi18O28
Space group P1 (No. 1), 94 atoms in the conventional cell
Cell: a = 8.238 Å, b = 9.091 Å, c = 23.839 Å, α = 94.51 °, β = 96.68 °, γ = 110.30 °
Cd: neighbours 1 O at 2.29–2.58 Å
Bi: neighbours 3 to 7 O at 2.01–2.92 Å
O: neighbours 2 to 4 Bi at 2.01–2.92 Å, 0 to 1 O at 1.46–1.53 Å, 0 to 1 Cd at 2.29–2.58 Å
Volume 824.7 Å³ per formula unit, formation energy -44.58 eV per formula unit

CdBi3O7
Space group R3m (No. 160), 33 atoms in the conventional cell
Cell: a = 3.743 Å, c = 37.492 Å
Cd ×3 at 0.6667 0.3333 0.7437; neighbours 4 O at 2.15–2.24 Å
Bi ×3 at 0.3333 0.6667 0.6577; neighbours 7 O at 2.38–2.50 Å
Bi ×3 at 0.0000 0.0000 0.5740; neighbours 8 O at 2.13–2.25 Å
Bi ×3 at 0.0000 0.0000 0.8182; neighbours 7 O at 2.20–2.44 Å
O ×3 at 0.3333 0.6667 0.8042; neighbours 3 Bi at 2.22 Å
O ×3 at 0.0000 0.0000 0.6309; neighbours 4 Bi at 2.13–2.38 Å
O ×3 at 0.0000 0.0000 0.7596; neighbours 1 Bi at 2.20 Å, 3 Cd at 2.24 Å
O ×3 at 0.6667 0.3333 0.5579; neighbours 3 Bi at 2.24 Å
O ×3 at 0.6667 0.3333 0.6862; neighbours 1 Cd at 2.15 Å, 3 Bi at 2.41 Å
O ×3 at 0.3333 0.6667 0.5910; neighbours 4 Bi at 2.25–2.50 Å
O ×3 at 0.0000 0.0000 0.5149; neighbours 4 Bi at 2.21–2.44 Å
Volume 151.6 Å³ per formula unit, formation energy -9.48 eV per formula unit

CdBi2O4
Space group I4_1/amd (No. 141), 112 atoms in the conventional cell, origin choice 2
Cell: a = 14.442 Å, c = 9.248 Å
Cd ×16 at 0.7500 0.8595 0.2500; neighbours 6 O at 2.23–2.39 Å
Bi ×16 at 0.8424 0.5924 0.6250; neighbours 4 O at 2.08–2.33 Å
Bi ×16 at 0.1390 0.7500 0.9721; neighbours 5 O at 2.05–2.59 Å
O ×32 at 0.1984 0.5943 0.8683; neighbours 3 Bi at 2.08–2.59 Å, 1 Cd at 2.23 Å
O ×16 at 0.2319 0.7500 0.4359; neighbours 1 Bi at 2.05 Å, 2 Cd at 2.35 Å
O ×16 at 0.1055 0.8555 0.1250; neighbours 2 Bi at 2.13 Å, 2 Cd at 2.39 Å
Volume 120.6 Å³ per formula unit, formation energy -8.64 eV per formula unit

---

# Relaxed crystal structures (±3 kJ/mol per atom)

Cd2BiVO6
Space group Cmc2_1 (No. 36), 40 atoms in the conventional cell
Cell: a = 8.609 Å, b = 11.476 Å, c = 5.581 Å
V ×4 at 0.0000 0.6695 0.9863
Cd ×8 at 0.7035 0.1125 0.4758
Bi ×4 at 0.0000 0.9046 0.4605
O ×8 at 0.1609 0.7270 0.1280
O ×8 at 0.8449 0.0051 0.2193
O ×4 at 0.0000 0.7003 0.6824
O ×4 at 0.0000 0.5234 0.0147
Volume 137.9 Å³ per formula unit, formation energy −1686 kJ/mol

CdBiVO5
Space group Pna2_1 (No. 33), 64 atoms in the conventional cell
Cell: a = 14.221 Å, b = 5.472 Å, c = 11.625 Å
V ×4 at 0.3429 0.7273 0.2136
V ×4 at 0.6547 0.3011 0.0634
Cd ×4 at 0.5445 0.7647 0.8868
Cd ×4 at 0.5863 0.7870 0.2281
Bi ×4 at 0.1977 0.2313 0.3808
Bi ×4 at 0.0863 0.7592 0.5310
O ×4 at 0.5791 0.5169 0.3774
O ×4 at 0.4352 0.9323 0.2218
O ×4 at 0.6015 0.0986 0.9779
O ×4 at 0.3460 0.8334 0.6975
O ×4 at 0.1367 0.9661 0.7889
O ×4 at 0.7322 0.8579 0.5147
O ×4 at 0.7404 0.6421 0.2543
O ×4 at 0.4142 0.4350 0.5635
O ×4 at 0.8344 0.8716 0.0709
O ×4 at 0.5847 0.0171 0.3984
Volume 113.1 Å³ per formula unit, formation energy −1419 kJ/mol